# Mixtures of solids and their lowest-energy products at 0 K (calculated)

4 PbCl4 + 2 RbCl -> 3 Cl2 + 3 PbCl2 + Rb2PbCl6   -1.41 ± 0.5 eV
HgI2 + 2 AgI -> Ag2HgI4   -0.05 ± 0.05 eV
2 RhBr3 + 3 Be -> 2 Rh + 3 BeBr2   -6.85 ± 0.2 eV
MgS + Cd: no products of lower energy found
LaF3 + YbF3: no products of lower energy found
HgBr2 + NaBr: no products of lower energy found
GeBr4 + SbBr3: no products of lower energy found
CdI2 + Mn -> Cd + MnI2   -0.57 ± 0.08 eV

* * *

# Relaxed crystal structures (±0.07 eV per atom)

### Pb7Cl2O8
Space group P2_1 (No. 4), 34 atoms in the conventional cell
Cell: a = 5.787 Å, b = 19.637 Å, c = 6.870 Å, β = 114.72 °
Pb ×2 at 0.0290 0.9938 0.6587; neighbours 4 O at 2.09–2.13 Å, 2 Cl at 2.47–3.34 Å
Pb ×2 at 0.6744 0.0321 0.9547; neighbours 5 O at 2.41–2.76 Å, 3 Cl at 3.18–3.24 Å
Pb ×2 at 0.2637 0.8807 0.0722; neighbours 4 O at 2.27–2.49 Å, 3 Cl at 3.34–3.51 Å
Pb ×2 at 0.5814 0.8528 0.6912; neighbours 4 O at 2.26–2.52 Å
Pb ×2 at 0.4471 0.1431 0.4966; neighbours 4 O at 2.26–2.59 Å, 1 Cl at 2.76 Å
Pb ×2 at 0.0730 0.1663 0.7953; neighbours 4 O at 2.31–2.48 Å, 1 Cl at 3.21 Å
Pb ×2 at 0.7706 0.2305 0.1535; neighbours 4 O at 2.04–2.07 Å
Cl ×2 at 0.2796 0.0516 0.1619; neighbours 6 Pb at 2.76–3.41 Å
Cl ×2 at 0.8776 0.9204 0.3373; neighbours 4 Pb at 2.47–3.51 Å
O ×2 at 0.7853 0.0741 0.6664; neighbours 4 Pb at 2.13–2.47 Å
O ×2 at 0.2775 0.0735 0.6786; neighbours 4 Pb at 2.09–2.48 Å
O ×2 at 0.3638 0.9384 0.8318; neighbours 4 Pb at 2.10–2.52 Å
O ×2 at 0.8661 0.9408 0.8381; neighbours 4 Pb at 2.11–2.49 Å
O ×2 at 0.4834 0.3026 0.0403; neighbours 3 Pb at 2.07–2.46 Å
O ×2 at 0.0259 0.3027 0.1484; neighbours 3 Pb at 2.06–2.31 Å
O ×2 at 0.7222 0.1698 0.8971; neighbours 4 Pb at 2.05–2.76 Å
O ×2 at 0.8142 0.1904 0.4407; neighbours 3 Pb at 2.04–2.49 Å
Volume 354.6 Å³ per formula unit, formation energy -16.78 eV per formula unit

### Ba2CdMnFe2F14
Space group C2/c (No. 15), 80 atoms in the conventional cell
Cell: a = 13.664 Å, b = 5.337 Å, c = 14.793 Å, β = 91.15 °
Ba ×8 at 0.3075 0.9561 0.8789; neighbours 12 F at 2.68–3.21 Å
Mn ×4 at 0.0000 0.0000 0.5000; neighbours 6 F at 2.05–2.16 Å
Cd ×4 at 0.5000 0.4460 0.7500; neighbours 6 F at 2.17–2.34 Å
Fe ×8 at 0.1195 0.4969 0.8757; neighbours 6 F at 1.90–1.98 Å
F ×8 at 0.3730 0.7121 0.7013; neighbours 1 Fe at 1.90 Å, 1 Cd at 2.34 Å, 2 Ba at 3.04–3.08 Å
F ×8 at 0.1651 0.7090 0.7779; neighbours 1 Fe at 1.95 Å, 2 Ba at 2.72–2.76 Å
F ×8 at 0.0098 0.5992 0.6583; neighbours 1 Fe at 1.91 Å, 1 Cd at 2.30 Å, 1 Ba at 2.68 Å
F ×8 at 0.2486 0.9452 0.5849; neighbours 1 Fe at 1.90 Å, 3 Ba at 2.78–3.21 Å
F ×8 at 0.1267 0.8015 0.9520; neighbours 1 Fe at 1.98 Å, 1 Mn at 2.16 Å, 2 Ba at 2.84–2.98 Å
F ×8 at 0.0568 0.9076 0.1249; neighbours 1 Mn at 2.05 Å, 1 Cd at 2.17 Å, 1 Ba at 2.69 Å
F ×8 at 0.4177 0.8254 0.5159; neighbours 1 Fe at 1.92 Å, 1 Mn at 2.08 Å, 1 Ba at 2.76 Å
Volume 269.7 Å³ per formula unit, formation energy -62.98 eV per formula unit

### URhSn
Space group P-62m (No. 189), 9 atoms in the conventional cell
Cell: a = 7.319 Å, c = 4.010 Å
U ×3 at 0.4160 0.4160 0.5000; neighbours 5 Rh at 2.98–3.04 Å, 6 Sn at 3.15–3.33 Å, 6 U at 3.81–4.01 Å
Sn ×3 at 0.7480 0.7480 0.0000; neighbours 4 Rh at 2.72–2.79 Å, 6 U at 3.15–3.33 Å, 2 Sn at 3.19 Å
Rh ×2 at 0.6667 0.3333 0.0000; neighbours 3 Sn at 2.79 Å, 6 U at 2.98 Å
Rh ×1 at 0.0000 0.0000 0.5000; neighbours 6 Sn at 2.72 Å, 3 U at 3.04 Å
Volume 62.0 Å³ per formula unit, formation energy -2.09 eV per formula unit

### ZnS
Space group P1 (No. 1), 100 atoms in the conventional cell
Cell: a = 12.562 Å, b = 12.888 Å, c = 13.367 Å, α = 92.44 °, β = 91.70 °, γ = 95.91 °
Zn: neighbours 1 to 4 S at 2.23–2.79 Å, 0 to 2 Zn at 2.39–2.48 Å
S: neighbours 0 to 4 Zn at 2.23–2.79 Å, 0 to 2 S at 2.03–2.15 Å
Volume 43.0 Å³ per formula unit, formation energy -1.15 eV per formula unit

### MgNb2P2O10
Space group P-4m2 (No. 115), 15 atoms in the conventional cell
Cell: a = 6.496 Å, c = 5.171 Å
Mg ×1 at 0.5000 0.5000 0.0000; neighbours 4 O at 1.98 Å
Nb ×2 at 0.0000 0.5000 0.7669; neighbours 5 O at 1.73–2.12 Å
P ×1 at 0.0000 0.0000 0.5000; neighbours 4 O at 1.53 Å
P ×1 at 0.5000 0.5000 0.5000; neighbours 4 O at 1.52 Å
O ×4 at 0.8056 0.0000 0.3327; neighbours 1 P at 1.53 Å, 1 Nb at 2.05 Å
O ×2 at 0.5000 0.0000 0.8988; neighbours 1 Nb at 1.73 Å
O ×4 at 0.5000 0.3212 0.3092; neighbours 1 P at 1.52 Å, 1 Mg at 1.98 Å, 1 Nb at 2.12 Å
Volume 218.2 Å³ per formula unit, formation energy -37.23 eV per formula unit

### MgTiIr2
Space group Fm-3m (No. 225), 16 atoms in the conventional cell
Cell: a = 6.135 Å
Mg ×4 at 0.5000 0.5000 0.5000; neighbours 8 Ir at 2.66 Å, 6 Ti at 3.07 Å
Ti ×4 at 0.5000 0.0000 0.5000; neighbours 8 Ir at 2.66 Å, 6 Mg at 3.07 Å
Ir ×8 at 0.7500 0.2500 0.7500; neighbours 4 Ti at 2.66 Å, 4 Mg at 2.66 Å, 6 Ir at 3.07 Å
Volume 57.7 Å³ per formula unit, formation energy -2.93 eV per formula unit

* * *

# CoPb3 polymorphs (±0.6 kcal/mol)

A) P2_1/m, 95.6 Å³ per formula unit, relative energy 0.0 kcal/mol; a = 6.681 Å, b = 3.407 Å, c = 8.524 Å, β = 99.8 °
   Co (0.395, 0.250, 0.725): 8 Pb at 2.72–3.25 Å, 2 Co at 3.41 Å
   Pb (0.095, 0.750, 0.782): 2 Co at 2.74 Å, 8 Pb at 3.24–3.45 Å
   Pb (0.289, 0.750, 0.459): 3 Co at 2.83 Å, 9 Pb at 3.24–3.59 Å
   Pb (0.658, 0.750, 0.903): 3 Co at 2.72–3.25 Å, 9 Pb at 3.25–3.59 Å
B) Fm-3m, 100.1 Å³ per formula unit, relative energy 25.6 kcal/mol; a = 7.371 Å
   Co (0.500, 0.500, 0.000): 8 Pb at 3.19 Å
   Pb (0.250, 0.250, 0.250): 4 Co at 3.19 Å, 4 Pb at 3.19 Å
   Pb (0.000, 0.500, 0.000): 8 Pb at 3.19 Å

* * *

# Relaxed crystal structure (±1.2 kcal/mol per atom)

### CoPbH2N3O8
Space group C2/c (No. 15), 120 atoms in the conventional cell
Cell: a = 15.441 Å, b = 7.188 Å, c = 13.604 Å, β = 117.48 °
Co ×8 at 0.9050 0.5019 0.2537; neighbours 3 N at 1.88 Å, 3 O at 1.93 Å
H ×8 at 0.9321 0.4225 0.0857; neighbours 1 O at 0.98 Å
H ×8 at 0.8598 0.8354 0.2544; neighbours 1 O at 0.97 Å
Pb ×8 at 0.9270 0.8304 0.0876; neighbours 9 O at 2.35–2.96 Å
N ×8 at 0.7740 0.5124 0.1432; neighbours 2 O at 1.22–1.24 Å, 1 Co at 1.88 Å
N ×8 at 0.8778 0.5115 0.3750; neighbours 2 O at 1.22–1.24 Å, 1 Co at 1.88 Å
N ×8 at 0.9044 0.2383 0.2532; neighbours 2 O at 1.23 Å, 1 Co at 1.89 Å
O ×8 at 0.9561 0.5101 0.1475; neighbours 1 H at 0.98 Å, 2 Co at 1.94 Å, 1 Pb at 2.41 Å
O ×8 at 0.9120 0.7689 0.2487; neighbours 1 H at 0.97 Å, 1 Co at 1.93 Å, 2 Pb at 2.35–2.50 Å
O ×8 at 0.7635 0.5909 0.0569; neighbours 1 N at 1.24 Å, 2 Pb at 2.74–2.92 Å
O ×8 at 0.7042 0.4495 0.1513; neighbours 1 N at 1.22 Å
O ×8 at 0.8282 0.3932 0.3902; neighbours 1 N at 1.22 Å, 1 Pb at 2.89 Å
O ×8 at 0.9198 0.6355 0.4446; neighbours 1 N at 1.24 Å, 1 Pb at 2.95 Å
O ×8 at 0.9568 0.1559 0.3405; neighbours 1 N at 1.24 Å, 1 Pb at 2.83 Å
O ×8 at 0.8570 0.1543 0.1656; neighbours 1 N at 1.23 Å, 1 Pb at 2.96 Å
Volume 167.4 Å³ per formula unit, formation energy -230 kcal/mol

* * *

# CoPbO3 polymorphs (±7 meV/atom)

a) R-3, 59.9 Å³ per formula unit, relative energy 0 meV/atom; a = 5.419 Å, c = 14.132 Å
   Co: 6 O at 2.06–2.17 Å
   Pb: 6 O at 2.11–2.27 Å
   O: 2 Co at 2.06–2.17 Å, 2 Pb at 2.11–2.27 Å

b) P2_1/m, 54.2 Å³ per formula unit, relative energy 1 meV/atom; a = 5.380 Å, b = 7.451 Å, c = 10.826 Å, β = 90.8 °
   Co: 6 O at 1.90–2.26 Å
   Pb: 8 to 9 O at 2.16–2.98 Å
   O: 2 Co at 1.90–2.26 Å, 2 to 3 Pb at 2.16–2.98 Å

c) Pm, 53.3 Å³ per formula unit, relative energy 24 meV/atom; a = 5.251 Å, b = 7.576 Å, c = 5.357 Å, β = 90.0 °
   Co: 6 O at 1.90–2.01 Å
   Pb: 8 to 10 O at 2.22–3.00 Å
   O: 2 Co at 1.90–2.01 Å, 2 to 4 Pb at 2.22–3.00 Å

* * *

# MgPbCrO3 polymorphs (±4 kJ/mol)

1) Cm, 77.4 Å³ per formula unit, relative energy 0.0 kJ/mol; a = 5.541 Å, b = 5.490 Å, c = 5.743 Å, β = 117.6 °
   Mg (0.819, 0.000, 0.350): 5 O at 1.99–2.06 Å
   Cr (0.413, 0.000, 0.543): 5 O at 1.98–2.14 Å
   Pb (0.176, 0.000, 0.963): 5 O at 2.28–3.02 Å
   O (0.587, 0.000, 0.962): 1 Mg at 1.99 Å, 1 Cr at 2.14 Å, 3 Pb at 2.28–2.79 Å
   O (0.628, 0.252, 0.474): 2 Cr at 1.98 Å, 2 Mg at 2.04–2.06 Å, 1 Pb at 3.02 Å

2) Pm, 86.8 Å³ per formula unit, relative energy 27.7 kJ/mol; a = 4.007 Å, b = 3.760 Å, c = 5.834 Å, β = 99.1 °
   Mg (0.802, 0.500, 0.601): 5 O at 1.99–2.06 Å
   Cr (0.262, 0.000, 0.452): 4 O at 1.93–2.01 Å
   Pb (0.551, 0.000, 0.019): 3 O at 2.28–2.57 Å
   O (0.838, 0.500, 0.945): 1 Mg at 1.99 Å, 2 Pb at 2.28 Å
   O (0.766, 0.000, 0.458): 2 Cr at 1.99–2.01 Å, 2 Mg at 2.05 Å, 1 Pb at 2.57 Å
   O (0.282, 0.500, 0.525): 2 Cr at 1.93 Å, 2 Mg at 2.04–2.06 Å